# Relaxed crystal structure (calculated, ±3 kJ/mol per atom)

### Na4Nb9P6O39
Space group P2_12_12 (No. 18), 116 atoms in the conventional cell
Cell: a = 14.384 Å, b = 19.804 Å, c = 5.405 Å
Na ×4 at 0.7035 0.8782 0.2430; neighbours 10 O at 2.31–3.01 Å
Na ×4 at 0.7855 0.0593 0.7515; neighbours 9 O at 2.34–2.83 Å
Nb ×4 at 0.9010 0.1187 0.2760; neighbours 6 O at 1.81–2.12 Å
Nb ×4 at 0.3868 0.7240 0.7588; neighbours 6 O at 1.85–2.15 Å
Nb ×4 at 0.0957 0.5651 0.2506; neighbours 6 O at 1.84–2.20 Å
Nb ×4 at 0.0219 0.3315 0.7451; neighbours 6 O at 1.93–2.02 Å
Nb ×2 at 0.5000 0.5000 0.2141; neighbours 6 O at 1.84–2.08 Å
P ×4 at 0.1793 0.4633 0.7541; neighbours 4 O at 1.52 Å
P ×4 at 0.1705 0.1156 0.7357; neighbours 4 O at 1.51–1.55 Å
P ×4 at 0.6638 0.7162 0.2321; neighbours 4 O at 1.52–1.53 Å
O ×4 at 0.6662 0.0099 0.9843; neighbours 1 P at 1.52 Å, 1 Nb at 2.20 Å, 2 Na at 2.34–3.01 Å
O ×4 at 0.3295 0.3256 0.4701; neighbours 1 P at 1.53 Å, 1 Nb at 2.04 Å, 1 Na at 2.65 Å
O ×4 at 0.4499 0.4386 0.9955; neighbours 2 Nb at 1.84–1.98 Å, 1 Na at 2.73 Å
O ×4 at 0.8740 0.9558 0.7513; neighbours 1 P at 1.55 Å, 1 Nb at 2.02 Å, 1 Na at 2.41 Å
O ×4 at 0.2546 0.2343 0.2243; neighbours 1 P at 1.53 Å, 1 Nb at 2.05 Å, 1 Na at 2.31 Å
O ×4 at 0.5747 0.7586 0.2263; neighbours 1 P at 1.53 Å, 1 Nb at 2.01 Å, 1 Na at 3.01 Å
O ×4 at 0.4908 0.3151 0.7441; neighbours 2 Nb at 1.84–1.92 Å
O ×4 at 0.4516 0.4362 0.4918; neighbours 2 Nb at 1.81–2.08 Å, 1 Na at 2.73 Å
O ×4 at 0.4065 0.7778 0.4852; neighbours 2 Nb at 1.85–1.93 Å
O ×4 at 0.8298 0.1673 0.9835; neighbours 1 P at 1.52 Å, 1 Nb at 2.12 Å, 1 Na at 2.56 Å
O ×4 at 0.2212 0.9367 0.2713; neighbours 1 P at 1.53 Å, 1 Nb at 2.07 Å, 2 Na at 2.60–2.81 Å
O ×4 at 0.9454 0.3900 0.9732; neighbours 2 Nb at 1.84–2.02 Å, 1 Na at 2.45 Å
O ×4 at 0.6579 0.3579 0.5263; neighbours 1 P at 1.52 Å, 1 Nb at 2.15 Å, 1 Na at 2.39 Å
O ×4 at 0.2250 0.6078 0.2102; neighbours 1 P at 1.54 Å, 1 Nb at 2.05 Å, 2 Na at 2.48–2.98 Å
O ×4 at 0.6676 0.9823 0.4428; neighbours 1 P at 1.52 Å, 1 Nb at 2.17 Å, 2 Na at 2.38–2.83 Å
O ×4 at 0.1104 0.4057 0.7039; neighbours 1 P at 1.54 Å, 1 Nb at 1.96 Å
O ×4 at 0.8701 0.8405 0.9366; neighbours 1 P at 1.51 Å, 1 Nb at 2.10 Å, 1 Na at 3.01 Å
O ×4 at 0.0886 0.2938 0.0217; neighbours 2 Nb at 1.86–1.93 Å
O ×2 at 0.0000 0.5000 0.2889; neighbours 2 Nb at 1.90 Å
O ×4 at 0.0573 0.6292 0.4742; neighbours 2 Nb at 1.84–2.01 Å, 1 Na at 2.60 Å
Volume 769.8 Å³ per formula unit, formation energy −15193 kJ/mol